Crystal structures (calculated, from a machine-learned potential, ±0.7 kcal/mol per atom)

Al2VO7
Space group C2/m (No. 12), 40 atoms in the conventional cell
Cell: a = 12.494 Å, b = 9.508 Å, c = 5.172 Å, β = 111.05 °
Al ×4 at 0.5000 0.7518 0.0000; neighbours 4 O at 1.75–1.80 Å
Al ×4 at 0.1870 0.0000 0.9245; neighbours 5 O at 1.75–2.28 Å
V ×4 at 0.3515 0.0000 0.5655; neighbours 4 O at 1.70 Å
O ×4 at 0.2280 0.0000 0.6350; neighbours 1 V at 1.70 Å, 1 Al at 1.75 Å
O ×4 at 0.3154 0.0000 0.2136; neighbours 1 V at 1.71 Å, 1 Al at 1.76 Å
O ×8 at 0.4295 0.1452 0.7085; neighbours 1 V at 1.70 Å, 1 Al at 1.75 Å
O ×4 at 0.9502 0.0000 0.8801; neighbours 1 O at 1.41 Å, 1 Al at 2.28 Å
O ×8 at 0.6106 0.6588 0.9247; neighbours 2 Al at 1.79 Å
Volume 143.4 Å³ per formula unit, formation energy -492 kcal/mol

---

NiCr3P6Te2O24
Space group P1 (No. 1), 36 atoms in the conventional cell
Cell: a = 8.342 Å, b = 8.356 Å, c = 8.729 Å, α = 90.50 °, β = 117.82 °, γ = 119.95 °
Cr ×1 at 0.7127 0.8517 0.5694; neighbours 6 O at 1.96–2.00 Å
Cr ×1 at 0.3018 0.6485 0.9510; neighbours 6 O at 1.89–2.03 Å
Cr ×1 at 0.7093 0.3565 0.0536; neighbours 6 O at 1.93–2.03 Å
Ni ×1 at 0.3105 0.1574 0.4684; neighbours 6 O at 1.88–2.23 Å
Te ×1 at 0.0407 0.0197 0.0659; neighbours 3 O at 1.93 Å
Te ×1 at 0.0066 0.5187 0.5434; neighbours 2 O at 2.01 Å
P ×1 at 0.5080 0.5441 0.7534; neighbours 4 O at 1.50–1.56 Å
P ×1 at 0.7895 0.2393 0.7482; neighbours 4 O at 1.48–1.64 Å
P ×1 at 0.2009 0.9547 0.7393; neighbours 4 O at 1.49–1.66 Å
P ×1 at 0.7788 0.0398 0.2480; neighbours 4 O at 1.49–1.64 Å
P ×1 at 0.2076 0.7457 0.2404; neighbours 4 O at 1.49–1.64 Å
P ×1 at 0.4888 0.4649 0.2389; neighbours 4 O at 1.50–1.63 Å
O ×1 at 0.3107 0.4807 0.0932; neighbours 1 P at 1.51 Å, 1 Cr at 1.89 Å
O ×1 at 0.6005 0.8631 0.0805; neighbours 1 P at 1.51 Å, 1 Cr at 1.89 Å
O ×1 at 0.6370 0.7507 0.7442; neighbours 1 P at 1.54 Å, 1 Cr at 1.96 Å
O ×1 at 0.2022 0.7416 0.0649; neighbours 1 P at 1.51 Å, 1 Cr at 1.92 Å
O ×1 at 0.3403 0.5288 0.7961; neighbours 1 P at 1.56 Å, 1 Cr at 1.91 Å
O ×1 at 0.3677 0.3928 0.5715; neighbours 1 P at 1.50 Å, 1 Ni at 1.88 Å
O ×1 at 0.8557 0.1011 0.7427; neighbours 1 P at 1.52 Å, 1 Cr at 1.96 Å
O ×1 at 0.9826 0.4437 0.7545; neighbours 1 P at 1.64 Å, 1 Te at 2.02 Å, 1 Cr at 2.02 Å
O ×1 at 0.2273 0.7708 0.7509; neighbours 1 P at 1.66 Å, 1 Te at 2.01 Å, 1 Cr at 2.03 Å
O ×1 at 0.8218 0.0037 0.4256; neighbours 1 P at 1.49 Å, 1 Cr at 1.99 Å
O ×1 at 0.9948 0.1023 0.2405; neighbours 1 P at 1.64 Å, 1 Te at 1.93 Å, 1 Ni at 2.23 Å
O ×1 at 0.4241 0.8179 0.4105; neighbours 1 P at 1.49 Å, 1 Cr at 2.00 Å
O ×1 at 0.5909 0.1965 0.5763; neighbours 1 P at 1.48 Å, 1 Ni at 1.91 Å
O ×1 at 0.9989 0.8883 0.7462; neighbours 1 P at 1.52 Å, 1 Cr at 2.00 Å
O ×1 at 0.1647 0.9628 0.5564; neighbours 1 P at 1.49 Å, 1 Ni at 1.91 Å
O ×1 at 0.7657 0.2149 0.2390; neighbours 1 P at 1.52 Å, 1 Cr at 2.03 Å
O ×1 at 0.0232 0.5654 0.2397; neighbours 1 P at 1.52 Å, 1 Cr at 1.99 Å
O ×1 at 0.1471 0.9046 0.2446; neighbours 1 P at 1.64 Å, 1 Te at 1.93 Å, 1 Ni at 2.17 Å
O ×1 at 0.6134 0.6006 0.4262; neighbours 1 P at 1.50 Å, 1 Cr at 1.98 Å
O ×1 at 0.6458 0.4667 0.1983; neighbours 1 P at 1.50 Å, 1 Cr at 1.95 Å
O ×1 at 0.8077 0.2723 0.9272; neighbours 1 P at 1.51 Å, 1 Cr at 1.95 Å
O ×1 at 0.3407 0.2427 0.2379; neighbours 1 P at 1.63 Å, 1 Te at 1.94 Å, 1 Ni at 2.22 Å
O ×1 at 0.4038 0.1238 0.9049; neighbours 1 P at 1.50 Å, 1 Cr at 1.97 Å
O ×1 at 0.6782 0.5234 0.9083; neighbours 1 P at 1.53 Å, 1 Cr at 1.93 Å
Volume 442.6 Å³ per formula unit, formation energy -1751 kcal/mol


Crystal structure

Na7Ga2Ta2Si5PO24
Space group P1 (No. 1), 123 atoms in the conventional cell
Cell: a = 8.858 Å, b = 8.866 Å, c = 21.627 Å, α = 89.48 °, β = 89.75 °, γ = 60.20 °
Na: neighbours 6 to 8 O at 2.26–3.04 Å
Ta: neighbours 6 O at 1.87–2.13 Å
Ga: neighbours 6 O at 1.87–2.23 Å
Si: neighbours 4 O at 1.57–1.67 Å
P: neighbours 4 O at 1.50–1.58 Å
O: neighbours 0 to 1 Si at 1.57–1.67 Å, 0 to 1 Ga at 1.87–2.23 Å, 0 to 3 Na at 2.26–3.04 Å, 0 to 1 Ta at 1.87–2.13 Å, 0 to 1 P at 1.50–1.58 Å
Volume 491.3 Å³ per formula unit, formation energy -2605 kcal/mol